## Relaxed crystal structures (computed, machine-learned potential, ±0.7 kcal/mol per atom)

### MgLu2Se4
Space group Pnma (No. 62), 28 atoms in the conventional cell
Cell: a = 12.897 Å, b = 3.911 Å, c = 13.576 Å
Lu ×4 at 0.6141 0.7500 0.5758; neighbours 6 Se at 2.77–2.86 Å
Lu ×4 at 0.6438 0.7500 0.2019; neighbours 6 Se at 2.72–2.85 Å
Mg ×4 at 0.6152 0.2500 0.9454; neighbours 5 Se at 2.67–2.73 Å
Se ×4 at 0.5140 0.2500 0.1168; neighbours 3 Mg at 2.67–2.70 Å, 2 Lu at 2.82 Å
Se ×4 at 0.5305 0.7500 0.3808; neighbours 4 Lu at 2.77–2.86 Å
Se ×4 at 0.7200 0.7500 0.7531; neighbours 3 Lu at 2.72–2.77 Å
Se ×4 at 0.7567 0.2500 0.5142; neighbours 2 Mg at 2.73 Å, 3 Lu at 2.81–2.85 Å
Volume 171.2 Å³ per formula unit, formation energy −305 kcal/mol

---

### SrCaCr4O12
Space group P1 (No. 1), 18 atoms in the conventional cell
Cell: a = 6.236 Å, b = 6.476 Å, c = 6.578 Å, α = 91.98 °, β = 91.38 °, γ = 113.43 °
Sr ×1 at 0.9726 0.0833 0.4497; neighbours 8 O at 2.47–3.24 Å
Ca ×1 at 0.4262 0.5191 0.0432; neighbours 7 O at 2.33–2.84 Å
Cr ×1 at 0.9318 0.6503 0.7361; neighbours 4 O at 1.62–1.69 Å
Cr ×1 at 0.9278 0.5352 0.2476; neighbours 5 O at 1.71–2.01 Å
Cr ×1 at 0.4549 0.9948 0.2418; neighbours 5 O at 1.69–1.97 Å
Cr ×1 at 0.5828 0.0584 0.7737; neighbours 4 O at 1.60–1.76 Å
O ×1 at 0.5060 0.2650 0.8141; neighbours 1 Cr at 1.61 Å, 1 Ca at 2.40 Å
O ×1 at 0.6887 0.6855 0.7481; neighbours 1 Cr at 1.62 Å, 1 Ca at 2.55 Å, 1 Sr at 3.24 Å
O ×1 at 0.7691 0.6978 0.2478; neighbours 1 Cr at 1.71 Å, 1 Ca at 2.35 Å, 1 Sr at 2.60 Å
O ×1 at 0.3060 0.1617 0.2267; neighbours 1 Cr at 1.69 Å, 1 Sr at 2.47 Å, 1 Ca at 2.50 Å
O ×1 at 0.8605 0.1465 0.8115; neighbours 1 Cr at 1.60 Å, 1 Sr at 2.56 Å
O ×1 at 0.1365 0.8934 0.6904; neighbours 1 Cr at 1.63 Å, 1 Sr at 2.47 Å
O ×1 at 0.2410 0.6821 0.2777; neighbours 2 Cr at 1.80–1.96 Å, 1 Ca at 2.40 Å
O ×1 at 0.7642 0.2371 0.2082; neighbours 2 Cr at 1.79–1.97 Å, 1 Sr at 2.50 Å
O ×1 at 0.9966 0.5567 0.9500; neighbours 2 Cr at 1.65–2.01 Å, 1 Ca at 2.84 Å
O ×1 at 0.9212 0.4721 0.5378; neighbours 2 Cr at 1.69–1.96 Å, 1 Sr at 2.71 Å
O ×1 at 0.4653 0.8837 0.9767; neighbours 2 Cr at 1.76–1.88 Å, 1 Ca at 2.33 Å
O ×1 at 0.5472 0.9789 0.5190; neighbours 2 Cr at 1.72–1.92 Å, 1 Sr at 2.52 Å
Volume 243.4 Å³ per formula unit, formation energy −862 kcal/mol

---

### Li2Mn5O12
Space group Cc (No. 9), 76 atoms in the conventional cell
Cell: a = 8.076 Å, b = 7.995 Å, c = 12.754 Å, β = 108.39 °
Li ×4 at 0.2898 0.3827 0.3268; neighbours 4 O at 1.84–1.95 Å
Li ×4 at 0.6214 0.3770 0.0023; neighbours 4 O at 1.89–1.94 Å
Mn ×4 at 0.7122 0.2481 0.4263; neighbours 6 O at 1.69–2.04 Å, 1 Mn at 2.78 Å
Mn ×4 at 0.5253 0.2463 0.5849; neighbours 6 O at 1.76–2.06 Å, 3 Mn at 2.77–2.82 Å
Mn ×4 at 0.8702 0.7509 0.7500; neighbours 6 O at 1.82–1.96 Å, 1 Mn at 2.77 Å
Mn ×4 at 0.4623 0.0049 0.4167; neighbours 6 O at 1.86–1.93 Å, 2 Mn at 2.78–2.81 Å
Mn ×4 at 0.6227 0.5030 0.2484; neighbours 6 O at 1.84–1.95 Å, 1 Mn at 2.82 Å
O ×4 at 0.4004 0.5229 0.2563; neighbours 2 Mn at 1.82 Å, 1 Li at 1.84 Å
O ×4 at 0.6439 0.2703 0.2590; neighbours 3 Mn at 1.87–2.04 Å
O ×4 at 0.6051 0.2547 0.7414; neighbours 1 Li at 1.89 Å, 3 Mn at 1.90–1.94 Å
O ×4 at 0.4718 0.2438 0.4256; neighbours 3 Mn at 1.91–1.94 Å, 1 Li at 1.95 Å
O ×4 at 0.1857 0.5284 0.4065; neighbours 2 Mn at 1.78–1.86 Å, 1 Li at 1.91 Å
O ×4 at 0.2689 0.2416 0.0657; neighbours 2 Mn at 1.69–2.06 Å
O ×4 at 0.0509 0.4716 0.0707; neighbours 2 Mn at 1.77–1.88 Å
O ×4 at 0.8141 0.7452 0.5963; neighbours 2 Mn at 1.76–1.87 Å, 1 Li at 1.91 Å
O ×4 at 0.9426 0.7333 0.9116; neighbours 3 Mn at 1.91–1.96 Å, 1 Li at 1.92 Å
O ×4 at 0.3657 0.9907 0.2616; neighbours 3 Mn at 1.89–1.94 Å
O ×4 at 0.5584 0.5279 0.0968; neighbours 2 Mn at 1.82–1.85 Å, 1 Li at 1.89 Å
O ×4 at 0.7200 0.4914 0.4089; neighbours 3 Mn at 1.93–1.96 Å, 1 Li at 1.94 Å
Volume 195.3 Å³ per formula unit, formation energy −758 kcal/mol

---

### Sr4MgIn2Sb2O12
Space group P1 (No. 1), 21 atoms in the conventional cell
Cell: a = 5.715 Å, b = 5.859 Å, c = 9.543 Å, α = 80.52 °, β = 88.60 °, γ = 89.60 °
Sr ×1 at 0.0153 0.9578 0.2161; neighbours 9 O at 2.43–3.07 Å
Sr ×1 at 0.5391 0.4668 0.2149; neighbours 9 O at 2.37–3.28 Å
Sr ×1 at 0.0170 0.0911 0.8238; neighbours 8 O at 2.47–2.96 Å
Sr ×1 at 0.4829 0.5536 0.8199; neighbours 9 O at 2.43–3.36 Å
Mg ×1 at 0.9457 0.6936 0.6225; neighbours 3 O at 1.91 Å
In ×1 at 0.4634 0.9481 0.4601; neighbours 5 O at 2.00–2.28 Å
In ×1 at 0.0108 0.5161 0.0244; neighbours 6 O at 2.12–2.25 Å
Sb ×1 at 0.0129 0.3274 0.4478; neighbours 4 O at 1.90–2.37 Å
Sb ×1 at 0.5114 0.0112 0.0226; neighbours 6 O at 1.94–2.02 Å
O ×1 at 0.6220 0.6786 0.5770; neighbours 1 Mg at 1.92 Å, 1 In at 2.00 Å, 1 Sr at 2.43 Å
O ×1 at 0.7297 0.7558 0.9971; neighbours 1 Sb at 1.98 Å, 1 In at 2.12 Å, 4 Sr at 2.66–3.07 Å
O ×1 at 0.4884 0.8782 0.2316; neighbours 1 Sb at 2.02 Å, 1 In at 2.28 Å, 3 Sr at 2.46–3.05 Å
O ×1 at 0.2676 0.2099 0.3485; neighbours 1 Sb at 1.90 Å, 1 In at 2.06 Å, 2 Sr at 2.37–2.57 Å
O ×1 at 0.2864 0.2660 0.0438; neighbours 1 Sb at 2.00 Å, 1 In at 2.13 Å, 4 Sr at 2.63–2.95 Å
O ×1 at 0.9731 0.5402 0.2567; neighbours 1 Sb at 2.05 Å, 1 In at 2.25 Å, 3 Sr at 2.43–3.28 Å
O ×1 at 0.5342 0.1244 0.8200; neighbours 1 Sb at 1.94 Å, 4 Sr at 2.53–3.36 Å
O ×1 at 0.0278 0.5177 0.8010; neighbours 1 Mg at 1.91 Å, 1 In at 2.13 Å, 3 Sr at 2.47–3.12 Å
O ×1 at 0.7730 0.2218 0.0538; neighbours 1 Sb at 2.00 Å, 1 In at 2.18 Å, 4 Sr at 2.45–3.20 Å
O ×1 at 0.7590 0.1530 0.3935; neighbours 1 Sb at 1.91 Å, 1 In at 2.10 Å, 2 Sr at 2.61–2.63 Å
O ×1 at 0.2440 0.8051 0.9979; neighbours 1 Sb at 2.00 Å, 1 In at 2.14 Å, 4 Sr at 2.53–3.14 Å
O ×1 at 0.1296 0.9712 0.5847; neighbours 1 Mg at 1.92 Å, 1 In at 2.24 Å, 1 Sb at 2.37 Å, 1 Sr at 2.56 Å
Volume 315.1 Å³ per formula unit, formation energy −1152 kcal/mol

* * *

## Relaxed crystal structure (±0.05 eV per atom)

Cu2H3ClO3
Space group C2/m (No. 12), 36 atoms in the conventional cell
Cell: a = 10.155 Å, b = 6.847 Å, c = 5.994 Å, β = 116.63 °
Cu ×2 at 0.0000 0.5000 0.0000
Cu ×4 at 0.7500 0.2500 0.0000
Cu ×2 at 0.0000 0.5000 0.5000
H ×8 at 0.9740 0.2023 0.7334
H ×4 at 0.2926 0.5000 0.3317
Cl ×4 at 0.3057 0.5000 0.6879
O ×4 at 0.2526 0.5000 0.1514
O ×8 at 0.0389 0.3155 0.7773
Volume 93.1 Å³ per formula unit, formation energy -8.96 eV per formula unit